# Crystal structures (calculated, from a machine-learned potential, ±5 kJ/mol per atom)

### Li2CuCSO7
Space group P-1 (No. 2), 24 atoms in the conventional cell
Cell: a = 4.968 Å, b = 6.154 Å, c = 8.564 Å, α = 95.34 °, β = 91.24 °, γ = 91.72 °
Li ×2 at 0.2092 0.9912 0.8027; neighbours 4 O at 1.91–2.19 Å
Li ×2 at 0.2627 0.4538 0.8087; neighbours 4 O at 1.93–2.06 Å
Cu ×2 at 0.7744 0.2390 0.6412; neighbours 6 O at 1.94–2.36 Å
C ×2 at 0.7255 0.2453 0.9354; neighbours 3 O at 1.26–1.31 Å
S ×2 at 0.6959 0.7371 0.5765; neighbours 4 O at 1.46–1.49 Å
O ×2 at 0.2495 0.7419 0.9171; neighbours 1 C at 1.26 Å, 2 Li at 1.91–1.93 Å
O ×2 at 0.9388 0.2620 0.8495; neighbours 1 C at 1.31 Å, 1 Cu at 1.94 Å, 2 Li at 2.02–2.19 Å
O ×2 at 0.4990 0.2178 0.8610; neighbours 1 C at 1.28 Å, 2 Li at 1.97–2.00 Å, 1 Cu at 2.36 Å
O ×2 at 0.8582 0.9245 0.6514; neighbours 1 S at 1.47 Å, 1 Cu at 2.00 Å, 1 Li at 2.16 Å
O ×2 at 0.7081 0.5591 0.6779; neighbours 1 S at 1.46 Å, 1 Cu at 2.00 Å
O ×2 at 0.2017 0.3258 0.5795; neighbours 1 S at 1.46 Å, 1 Li at 2.06 Å, 1 Cu at 2.26 Å
O ×2 at 0.4108 0.8039 0.5630; neighbours 1 S at 1.49 Å, 1 Cu at 1.95 Å
Volume 130.2 Å³ per formula unit, formation energy -1990 kJ/mol

### LiCuCSO7
Space group P2_1 (No. 4), 22 atoms in the conventional cell
Cell: a = 4.985 Å, b = 6.131 Å, c = 8.486 Å, β = 92.94 °
Li ×2 at 0.2253 0.4944 0.7722; neighbours 5 O at 1.90–2.20 Å
Cu ×2 at 0.7815 0.2468 0.6520; neighbours 6 O at 1.91–2.11 Å
C ×2 at 0.7270 0.2558 0.9461; neighbours 3 O at 1.23–1.30 Å
S ×2 at 0.7140 0.7506 0.5790; neighbours 4 O at 1.46–1.48 Å
O ×2 at 0.3050 0.7295 0.9128; neighbours 1 C at 1.23 Å, 1 Li at 1.90 Å
O ×2 at 0.9578 0.2623 0.8835; neighbours 1 C at 1.29 Å, 1 Cu at 2.11 Å, 1 Li at 2.20 Å
O ×2 at 0.5318 0.2736 0.8400; neighbours 1 C at 1.30 Å, 1 Cu at 2.08 Å, 1 Li at 2.10 Å
O ×2 at 0.7897 0.9377 0.6784; neighbours 1 S at 1.46 Å, 1 Cu at 1.91 Å
O ×2 at 0.8292 0.5600 0.6651; neighbours 1 S at 1.48 Å, 1 Cu at 1.94 Å, 1 Li at 2.17 Å
O ×2 at 0.1785 0.2659 0.5781; neighbours 1 S at 1.47 Å, 1 Cu at 2.11 Å, 1 Li at 2.17 Å
O ×2 at 0.4191 0.7256 0.5607; neighbours 1 S at 1.48 Å, 1 Cu at 2.02 Å
Volume 129.5 Å³ per formula unit, formation energy -1470 kJ/mol

### Mg14CuC
Space group P1 (No. 1), 16 atoms in the conventional cell
Cell: a = 5.592 Å, b = 7.767 Å, c = 7.919 Å, α = 78.90 °, β = 76.61 °, γ = 85.66 °
Mg ×1 at 0.1429 0.3931 0.3490; neighbours 11 Mg at 3.00–3.44 Å, 1 Cu at 3.29 Å
Mg ×1 at 0.0524 0.2981 0.7625; neighbours 11 Mg at 2.98–3.39 Å
Mg ×1 at 0.9260 0.0021 0.5613; neighbours 1 C at 2.19 Å, 12 Mg at 3.05–3.37 Å
Mg ×1 at 0.6006 0.3354 0.5429; neighbours 12 Mg at 2.99–3.45 Å
Mg ×1 at 0.7824 0.8914 0.9615; neighbours 1 C at 2.19 Å, 1 Cu at 2.71 Å, 10 Mg at 2.99–3.39 Å
Mg ×1 at 0.6539 0.4850 0.1480; neighbours 1 Cu at 2.83 Å, 11 Mg at 2.96–3.47 Å
Mg ×1 at 0.1849 0.5983 0.9578; neighbours 1 C at 2.22 Å, 1 Cu at 2.82 Å, 11 Mg at 2.92–3.39 Å
Mg ×1 at 0.3356 0.9524 0.7827; neighbours 1 C at 2.19 Å, 12 Mg at 2.92–3.47 Å, 1 Cu at 3.15 Å
Mg ×1 at 0.2941 0.6851 0.5341; neighbours 1 C at 2.19 Å, 1 Cu at 2.74 Å, 11 Mg at 3.09–3.39 Å
Mg ×1 at 0.4899 0.0553 0.3250; neighbours 1 Cu at 2.81 Å, 12 Mg at 3.06–3.47 Å
Mg ×1 at 0.8440 0.7341 0.3250; neighbours 2 Cu at 2.81–3.24 Å, 11 Mg at 2.98–3.45 Å
Mg ×1 at 0.0341 0.1104 0.1498; neighbours 1 Cu at 2.93 Å, 10 Mg at 2.97–3.47 Å
Mg ×1 at 0.7503 0.6303 0.7351; neighbours 1 C at 2.20 Å, 12 Mg at 2.98–3.30 Å
Mg ×1 at 0.5136 0.2495 0.9369; neighbours 10 Mg at 2.96–3.29 Å
Cu ×1 at 0.3455 0.7894 0.1768; neighbours 10 Mg at 2.71–3.29 Å
C ×1 at 0.0497 0.7900 0.7516; neighbours 6 Mg at 2.19–2.22 Å
Volume 328.2 Å³ per formula unit, formation energy 131 kJ/mol

### Mg6CuC
Space group Amm2 (No. 38), 16 atoms in the conventional cell
Cell: a = 3.646 Å, b = 8.339 Å, c = 9.338 Å
Mg ×4 at 0.0000 0.2536 0.6416; neighbours 1 C at 2.32 Å, 8 Mg at 2.78–3.11 Å, 2 Cu at 3.11–3.15 Å
Mg ×4 at 0.5000 0.1708 0.3821; neighbours 2 C at 2.59 Å, 9 Mg at 2.85–3.41 Å, 2 Cu at 3.30 Å
Mg ×2 at 0.5000 0.0000 0.6999; neighbours 2 Cu at 2.55 Å, 8 Mg at 2.84–3.29 Å
Mg ×2 at 0.5000 0.0000 0.0990; neighbours 2 C at 2.35 Å, 2 Cu at 2.66 Å, 8 Mg at 2.78–3.41 Å
Cu ×2 at 0.0000 0.0000 0.8909; neighbours 12 Mg at 2.55–3.30 Å
C ×2 at 0.0000 0.0000 0.2577; neighbours 8 Mg at 2.32–2.59 Å
Volume 142.0 Å³ per formula unit, formation energy 219 kJ/mol

### Mg14CuC
Space group Cm (No. 8), 32 atoms in the conventional cell
Cell: a = 10.818 Å, b = 6.223 Å, c = 10.323 Å, β = 100.62 °
Mg ×4 at 0.4618 0.7449 0.8860; neighbours 2 Cu at 3.01–3.24 Å, 10 Mg at 3.03–3.22 Å
Mg ×4 at 0.3788 0.7523 0.3818; neighbours 1 C at 2.17 Å, 10 Mg at 3.08–3.30 Å
Mg ×2 at 0.2123 0.5000 0.8816; neighbours 10 Mg at 3.07–3.15 Å, 2 Cu at 3.12 Å
Mg ×2 at 0.1312 0.0000 0.3817; neighbours 1 C at 2.18 Å, 10 Mg at 3.09–3.19 Å
Mg ×4 at 0.0830 0.2464 0.6389; neighbours 1 Cu at 2.92 Å, 10 Mg at 3.06–3.19 Å
Mg ×4 at 0.1721 0.2436 0.1287; neighbours 1 C at 2.20 Å, 10 Mg at 3.03–3.20 Å, 1 Cu at 3.12 Å
Mg ×2 at 0.3294 0.0000 0.6507; neighbours 1 Cu at 2.89 Å, 11 Mg at 3.03–3.30 Å
Mg ×2 at 0.4164 0.0000 0.1313; neighbours 1 C at 2.20 Å, 10 Mg at 3.04–3.20 Å, 1 Cu at 3.23 Å
Mg ×2 at 0.3248 0.5000 0.6232; neighbours 11 Mg at 3.08–3.22 Å
Mg ×2 at 0.4197 0.5000 0.1305; neighbours 12 Mg at 3.05–3.13 Å
Cu ×2 at 0.1989 0.0000 0.8707; neighbours 12 Mg at 2.89–3.24 Å
C ×2 at 0.2754 0.0000 0.2600; neighbours 6 Mg at 2.17–2.20 Å
Volume 341.5 Å³ per formula unit, formation energy 171 kJ/mol

### Mg2Cu2CO11
Space group C2/c (No. 15), 64 atoms in the conventional cell
Cell: a = 10.429 Å, b = 10.741 Å, c = 6.999 Å, β = 96.38 °
Mg ×8 at 0.6588 0.8670 0.8139; neighbours 6 O at 1.91–2.21 Å
Cu ×8 at 0.5541 0.6668 0.0456; neighbours 5 O at 1.91–2.07 Å
C ×4 at 0.5000 0.0890 0.7500; neighbours 3 O at 1.27–1.30 Å
O ×8 at 0.5952 0.0324 0.8411; neighbours 1 C at 1.27 Å, 1 Mg at 1.91 Å
O ×4 at 0.5000 0.2097 0.7500; neighbours 1 C at 1.30 Å, 2 Cu at 2.07 Å
O ×8 at 0.5250 0.7722 0.6533; neighbours 1 O at 1.50 Å, 1 Cu at 1.91 Å, 2 Mg at 1.97–2.21 Å
O ×8 at 0.1122 0.9248 0.9285; neighbours 1 O at 1.31 Å, 1 Cu at 2.02 Å
O ×8 at 0.2234 0.1907 0.9490; neighbours 1 O at 1.53 Å, 1 Cu at 1.98 Å, 2 Mg at 2.05–2.19 Å
O ×8 at 0.8444 0.9158 0.7401; neighbours 1 O at 1.31 Å, 1 Cu at 1.95 Å, 1 Mg at 2.12 Å
Volume 194.8 Å³ per formula unit, formation energy -1518 kJ/mol